Crystal structures of LiFeSi2O6 (calculated, ±7 meV/atom)

1) Pbca, 101.9 Å³ per formula unit, relative energy 0 meV/atom; a = 5.234 Å, b = 17.985 Å, c = 8.662 Å
   Li: 5 O at 2.03–2.36 Å
   Fe: 6 O at 1.91–2.14 Å
   Si: 4 O at 1.60–1.64 Å
   O: 1 to 2 Si at 1.60–1.64 Å, 0 to 2 Fe at 1.91–2.14 Å, 0 to 1 Li at 2.03–2.36 Å

2) Cc, 127.1 Å³ per formula unit, relative energy 58 meV/atom; a = 7.142 Å, b = 7.232 Å, c = 10.408 Å, β = 108.9 °
   Li: 4 O at 1.95–2.08 Å
   Fe: 4 O at 1.82–1.88 Å
   Si: 4 O at 1.60–1.66 Å
   O: 1 to 2 Si at 1.60–1.66 Å, 0 to 1 Fe at 1.82–1.88 Å, 0 to 1 Li at 1.95–2.08 Å

3) C222_1, 137.4 Å³ per formula unit, relative energy 61 meV/atom; a = 10.814 Å, b = 10.957 Å, c = 9.276 Å
   Li: 4 O at 1.90–2.04 Å
   Fe: 4 O at 1.81–1.88 Å
   Si: 4 O at 1.59–1.64 Å
   O: 1 to 2 Si at 1.59–1.64 Å, 0 to 1 Fe at 1.81–1.88 Å, 0 to 1 Li at 1.90–2.04 Å

* * *

Crystal structures of Li2Fe2Si2O9 (±10 kJ/mol)

a) P2_1/c, 143.2 Å³ per formula unit, energy above the lowest 0.0 kJ/mol
   Li: 6 O at 2.00–2.27 Å
   Fe: 6 O at 1.72–2.13 Å
   Si: 4 O at 1.59–1.64 Å
   O: 0 to 2 Si at 1.59–1.64 Å, 1 to 2 Li at 2.00–2.27 Å, 0 to 2 Fe at 1.72–2.13 Å
b) Pna2_1, 143.2 Å³ per formula unit, energy above the lowest 1.2 kJ/mol
   Li: 6 O at 1.99–2.26 Å
   Fe: 6 O at 1.72–2.11 Å
   Si: 4 O at 1.59–1.64 Å
   O: 0 to 2 Si at 1.59–1.64 Å, 1 to 2 Li at 1.99–2.26 Å, 0 to 2 Fe at 1.72–2.11 Å

* * *

Crystal structures of Mg14FeSiO16 (±20 kJ/mol)

A) P1, 302.4 Å³ per formula unit, energy above the lowest 0.0 kJ/mol; a = 4.280 Å, b = 8.382 Å, c = 8.429 Å, α = 89.8 °, β = 90.0 °, γ = 89.9 °
   Mg: 6 O at 1.97–2.22 Å
   Fe: 6 O at 1.96–2.19 Å
   Si: 3 O at 1.64–1.91 Å
   O: 4 to 6 Mg at 1.97–2.22 Å, 0 to 2 Fe at 1.96–2.19 Å, 0 to 1 Si at 1.64–1.91 Å
B) Cm, 302.1 Å³ per formula unit, energy above the lowest 5.2 kJ/mol; a = 11.900 Å, b = 11.871 Å, c = 4.277 Å, β = 90.0 °
   Mg: 6 O at 1.97–2.20 Å
   Fe: 6 O at 2.11–2.14 Å
   Si: 3 O at 1.64–1.91 Å
   O: 4 to 6 Mg at 1.97–2.20 Å, 0 to 2 Fe at 2.11–2.14 Å, 0 to 1 Si at 1.64–1.91 Å

* * *

Crystal structures of Li2Fe2SiO6 (±1.7 kcal/mol)

A) C222, 149.8 Å³ per formula unit, energy above the lowest 3.5 kcal/mol
   Li: 4 O at 2.00–2.05 Å
   Fe: 4 O at 1.84–1.86 Å
   Si: 4 O at 1.62 Å
   O: 1 to 2 Fe at 1.84–1.86 Å, 1 to 2 Li at 2.00–2.05 Å, 0 to 1 Si at 1.62 Å

B) Fdd2, 129.3 Å³ per formula unit, energy above the lowest 0.0 kcal/mol
   Li: 4 O at 1.90–2.22 Å
   Fe: 4 O at 1.81–1.93 Å
   Si: 4 O at 1.62–1.65 Å
   O: 1 to 2 Fe at 1.81–1.93 Å, 1 to 2 Li at 1.90–2.22 Å, 0 to 1 Si at 1.62–1.65 Å

* * *

Crystal structures of Li2FeSiO5 (±7 meV/atom)

A) Pmmn, 88.8 Å³ per formula unit, energy above the lowest 23 meV/atom
   Li: 6 O at 1.94–2.44 Å
   Fe: 5 O at 1.69–2.01 Å
   Si: 4 O at 1.61–1.64 Å
   O: 1 Fe at 1.69–2.01 Å, 2 to 4 Li at 1.94–2.44 Å, 0 to 1 Si at 1.61–1.64 Å

B) P4/nmm, 86.7 Å³ per formula unit, energy above the lowest 4 meV/atom
   Li: 4 to 6 O at 2.00–2.31 Å
   Fe: 5 to 6 O at 1.67–2.07 Å
   Si: 4 O at 1.60–1.65 Å
   O: 1 to 2 Fe at 1.67–2.07 Å, 0 to 4 Li at 2.00–2.31 Å, 0 to 1 Si at 1.60–1.65 Å

C) Imma, 87.2 Å³ per formula unit, energy above the lowest 0 meV/atom
   Li: 4 to 6 O at 1.99–2.33 Å
   Fe: 5 to 6 O at 1.66–2.13 Å
   Si: 4 O at 1.61–1.64 Å
   O: 1 to 2 Fe at 1.66–2.13 Å, 0 to 4 Li at 1.99–2.33 Å, 0 to 1 Si at 1.61–1.64 Å

* * *

Relaxed crystal structures (±3 kJ/mol per atom)

### Li3Fe2Si2O8
Space group P2_1 (No. 4), 30 atoms in the conventional cell
Cell: a = 4.937 Å, b = 10.745 Å, c = 6.126 Å, β = 90.49 °
Li ×2 at 0.0728 0.0871 0.7302; neighbours 4 O at 1.88–1.98 Å
Li ×2 at 0.4156 0.9222 0.2622; neighbours 4 O at 1.86–2.10 Å
Li ×2 at 0.5680 0.4148 0.2476; neighbours 4 O at 1.88–2.02 Å
Fe ×2 at 0.5781 0.1614 0.4786; neighbours 4 O at 1.93–2.05 Å
Fe ×2 at 0.0742 0.3336 0.9881; neighbours 4 O at 1.86–1.94 Å
Si ×2 at 0.9155 0.8316 0.5067; neighbours 4 O at 1.61–1.67 Å
Si ×2 at 0.4182 0.6628 0.0146; neighbours 4 O at 1.60–1.67 Å
O ×2 at 0.0250 0.9042 0.7326; neighbours 1 Si at 1.67 Å, 1 Fe at 1.94 Å, 2 Li at 1.98–2.02 Å
O ×2 at 0.9772 0.4021 0.7152; neighbours 1 Si at 1.65 Å, 1 Fe at 1.88 Å, 1 Li at 1.96 Å
O ×2 at 0.4142 0.3368 0.4925; neighbours 1 Si at 1.63 Å, 2 Li at 1.88–1.95 Å, 1 Fe at 2.05 Å
O ×2 at 0.0220 0.6905 0.5055; neighbours 1 Si at 1.61 Å, 1 Li at 1.88 Å, 1 Fe at 2.00 Å
O ×2 at 0.5300 0.5924 0.2321; neighbours 1 Si at 1.62 Å, 2 Li at 1.92–1.97 Å, 1 Fe at 2.00 Å
O ×2 at 0.5031 0.0863 0.1990; neighbours 1 Si at 1.60 Å, 1 Li at 1.86 Å, 1 Fe at 1.93 Å
O ×2 at 0.0902 0.6788 0.0324; neighbours 1 Si at 1.63 Å, 1 Fe at 1.86 Å, 1 Li at 1.94 Å
O ×2 at 0.4576 0.3073 0.9939; neighbours 1 Si at 1.67 Å, 1 Fe at 1.91 Å, 2 Li at 2.01–2.10 Å
Volume 162.5 Å³ per formula unit, formation energy -3556 kJ/mol

### Li3Fe2Si2O8
Space group P1 (No. 1), 15 atoms in the conventional cell
Cell: a = 4.901 Å, b = 5.393 Å, c = 6.141 Å, α = 89.19 °, β = 89.48 °, γ = 89.03 °
Li ×1 at 0.5101 0.6643 0.2442; neighbours 4 O at 1.91–2.04 Å
Li ×1 at 0.5049 0.6702 0.7552; neighbours 4 O at 1.94–2.00 Å
Li ×1 at 0.0018 0.3334 0.7537; neighbours 4 O at 1.84–1.97 Å
Fe ×1 at 0.0137 0.8274 0.0081; neighbours 4 O at 1.93–2.04 Å
Fe ×1 at 0.5006 0.1714 0.4904; neighbours 4 O at 1.87–1.95 Å
Si ×1 at 0.4862 0.1669 0.9946; neighbours 4 O at 1.60–1.68 Å
Si ×1 at 0.0092 0.8311 0.5053; neighbours 4 O at 1.60–1.66 Å
O ×1 at 0.6016 0.8794 0.9971; neighbours 1 Si at 1.64 Å, 2 Li at 1.94 Å, 1 Fe at 2.04 Å
O ×1 at 0.1605 0.1645 0.9833; neighbours 1 Si at 1.60 Å, 1 Li at 1.84 Å, 1 Fe at 1.97 Å
O ×1 at 0.5806 0.3110 0.2154; neighbours 1 Si at 1.65 Å, 1 Fe at 1.88 Å, 1 Li at 1.94 Å
O ×1 at 0.1254 0.7018 0.2902; neighbours 1 Si at 1.60 Å, 1 Li at 1.91 Å, 1 Fe at 1.93 Å
O ×1 at 0.1267 0.1127 0.5222; neighbours 1 Si at 1.64 Å, 1 Fe at 1.87 Å, 1 Li at 1.95 Å
O ×1 at 0.6714 0.8485 0.5000; neighbours 1 Si at 1.66 Å, 1 Fe at 1.92 Å, 2 Li at 2.00–2.04 Å
O ×1 at 0.1008 0.6743 0.7217; neighbours 1 Si at 1.63 Å, 2 Li at 1.92–1.99 Å, 1 Fe at 1.99 Å
O ×1 at 0.6005 0.3120 0.7690; neighbours 1 Si at 1.68 Å, 1 Fe at 1.95 Å, 2 Li at 1.97 Å
Volume 162.3 Å³ per formula unit, formation energy -3549 kJ/mol

### Li6FeSi2O8
Space group P-1 (No. 2), 17 atoms in the conventional cell
Cell: a = 5.040 Å, b = 5.429 Å, c = 6.123 Å, α = 88.88 °, β = 78.97 °, γ = 85.28 °
Li ×2 at 0.8426 0.5913 0.1906; neighbours 4 O at 1.89–2.15 Å
Li ×2 at 0.3840 0.7433 0.9677; neighbours 4 O at 1.88–2.08 Å
Li ×2 at 0.2228 0.6340 0.3885; neighbours 5 O at 1.95–2.13 Å
Fe ×1 at 0.5000 0.0000 0.5000; neighbours 6 O at 2.12–2.17 Å
Si ×2 at 0.8783 0.7990 0.7229; neighbours 4 O at 1.62–1.65 Å
O ×2 at 0.2069 0.7846 0.7056; neighbours 1 Si at 1.63 Å, 3 Li at 1.98–2.15 Å, 1 Fe at 2.16 Å
O ×2 at 0.2989 0.9394 0.2242; neighbours 1 Si at 1.62 Å, 2 Li at 1.88–1.95 Å, 1 Fe at 2.17 Å
O ×2 at 0.8140 0.7113 0.4832; neighbours 1 Si at 1.65 Å, 3 Li at 1.89–2.04 Å, 1 Fe at 2.12 Å
O ×2 at 0.7661 0.5837 0.8989; neighbours 1 Si at 1.64 Å, 5 Li at 1.90–2.13 Å
Volume 163.9 Å³ per formula unit, formation energy -4151 kJ/mol

### Li2Fe2Si5O13
Space group P-1 (No. 2), 44 atoms in the conventional cell
Cell: a = 7.574 Å, b = 7.639 Å, c = 9.740 Å, α = 82.91 °, β = 68.18 °, γ = 70.30 °
Li ×2 at 0.2217 0.0646 0.8300; neighbours 4 O at 1.85–2.25 Å
Li ×2 at 0.1613 0.3959 0.7394; neighbours 4 O at 1.86–2.06 Å
Fe ×2 at 0.0119 0.1385 0.6095; neighbours 5 O at 2.01–2.21 Å
Fe ×2 at 0.4224 0.8222 0.4058; neighbours 5 O at 2.05–2.23 Å
Si ×2 at 0.1668 0.2192 0.2619; neighbours 4 O at 1.61–1.65 Å
Si ×2 at 0.2027 0.6944 0.0488; neighbours 4 O at 1.59–1.66 Å
Si ×2 at 0.3262 0.4501 0.4030; neighbours 4 O at 1.60–1.65 Å
Si ×2 at 0.2355 0.7525 0.7396; neighbours 4 O at 1.60–1.65 Å
Si ×2 at 0.6133 0.7155 0.0473; neighbours 4 O at 1.59–1.64 Å
O ×2 at 0.0094 0.7644 0.1925; neighbours 1 Si at 1.59 Å, 2 Li at 1.87–1.96 Å, 1 Fe at 2.08 Å
O ×2 at 0.1621 0.0485 0.3763; neighbours 1 Si at 1.61 Å, 3 Fe at 2.21–2.23 Å
O ×2 at 0.3190 0.1522 0.0950; neighbours 2 Si at 1.63 Å
O ×2 at 0.2218 0.3827 0.3091; neighbours 2 Si at 1.61–1.63 Å
O ×2 at 0.0564 0.6754 0.7489; neighbours 2 Si at 1.62–1.65 Å, 1 Li at 2.01 Å
O ×2 at 0.3977 0.7002 0.0729; neighbours 2 Si at 1.59 Å
O ×2 at 0.2269 0.6721 0.4240; neighbours 1 Si at 1.61 Å, 2 Fe at 2.01–2.11 Å
O ×2 at 0.3229 0.3213 0.5455; neighbours 1 Si at 1.60 Å, 1 Li at 1.86 Å, 1 Fe at 2.07 Å
O ×2 at 0.5620 0.4203 0.2985; neighbours 2 Si at 1.60–1.65 Å
O ×2 at 0.3818 0.2102 0.8087; neighbours 1 Si at 1.59 Å, 2 Li at 1.85–2.06 Å, 1 Fe at 2.05 Å
O ×2 at 0.2243 0.4914 0.9988; neighbours 2 Si at 1.62 Å
O ×2 at 0.2589 0.9226 0.6277; neighbours 1 Si at 1.60 Å, 2 Fe at 2.08–2.14 Å, 1 Li at 2.25 Å
O ×2 at 0.1829 0.8300 0.9052; neighbours 2 Si at 1.65 Å, 1 Li at 1.92 Å
Volume 246.3 Å³ per formula unit, formation energy -5882 kJ/mol

### LiFeSi3O8
Space group P-1 (No. 2), 26 atoms in the conventional cell
Cell: a = 7.030 Å, b = 7.510 Å, c = 7.603 Å, α = 97.98 °, β = 115.34 °, γ = 111.13 °
Li ×2 at 0.3531 0.8759 0.0837; neighbours 6 O at 1.95–2.17 Å
Fe ×2 at 0.4959 0.5793 0.8204; neighbours 4 O at 1.91–2.03 Å
Si ×2 at 0.2214 0.4648 0.2832; neighbours 3 O at 1.64–1.70 Å, 1 Si at 2.54 Å
Si ×2 at 0.9825 0.8135 0.3048; neighbours 3 O at 1.62–1.68 Å, 1 Si at 2.35 Å
Si ×2 at 0.0492 0.7807 0.6262; neighbours 4 O at 1.65–1.85 Å, 2 Si at 2.35–2.54 Å
O ×2 at 0.1903 0.8354 0.2426; neighbours 1 O at 1.49 Å, 1 Si at 1.68 Å, 1 Li at 1.97 Å
O ×2 at 0.3385 0.8488 0.6951; neighbours 1 O at 1.49 Å, 1 Si at 1.71 Å, 1 Li at 2.12 Å
O ×2 at 0.9341 0.3191 0.1791; neighbours 2 Si at 1.64–1.73 Å, 1 Li at 1.95 Å
O ×2 at 0.2832 0.3693 0.8761; neighbours 1 Si at 1.64 Å, 2 Fe at 1.98–2.03 Å
O ×2 at 0.0119 0.9720 0.7117; neighbours 2 Si at 1.62–1.65 Å
O ×2 at 0.5018 0.8356 0.8924; neighbours 1 O at 1.49 Å, 1 Fe at 1.91 Å, 2 Li at 1.98–2.17 Å
O ×2 at 0.2958 0.6933 0.2581; neighbours 1 O at 1.49 Å, 1 Si at 1.67 Å, 1 Li at 2.09 Å
O ×2 at 0.7495 0.5572 0.4881; neighbours 2 Si at 1.70–1.85 Å, 1 Fe at 2.03 Å
Volume 158.6 Å³ per formula unit, formation energy -2163 kJ/mol

### LiFeSi3O8
Space group P-1 (No. 2), 26 atoms in the conventional cell
Cell: a = 6.953 Å, b = 7.525 Å, c = 7.590 Å, α = 117.69 °, β = 95.89 °, γ = 109.73 °
Li ×2 at 0.8459 0.7354 0.7192; neighbours 4 O at 1.93–2.18 Å
Fe ×2 at 0.3685 0.5384 0.7903; neighbours 4 O at 1.82–1.90 Å
Si ×2 at 0.2910 0.7711 0.5729; neighbours 4 O at 1.60–1.64 Å
Si ×2 at 0.1953 0.1415 0.8520; neighbours 4 O at 1.60–1.65 Å
Si ×2 at 0.2397 0.8337 0.2067; neighbours 4 O at 1.58–1.63 Å
O ×2 at 0.1717 0.8845 0.7375; neighbours 2 Si at 1.64 Å, 1 Li at 2.12 Å
O ×2 at 0.2494 0.6585 0.9905; neighbours 1 Si at 1.58 Å, 1 Fe at 1.82 Å
O ×2 at 0.5426 0.9372 0.6645; neighbours 2 Si at 1.60 Å
O ×2 at 0.6704 0.7153 0.9023; neighbours 1 Si at 1.61 Å, 1 Fe at 1.90 Å, 1 Li at 1.96 Å
O ×2 at 0.0564 0.9124 0.1672; neighbours 2 Si at 1.63 Å, 1 Li at 2.18 Å
O ×2 at 0.2632 0.5392 0.5499; neighbours 1 Si at 1.61 Å, 1 Fe at 1.90 Å, 1 Li at 1.93 Å
O ×2 at 0.1868 0.7279 0.3491; neighbours 2 Si at 1.61 Å
O ×2 at 0.2927 0.2501 0.7250; neighbours 1 Si at 1.60 Å, 1 Fe at 1.84 Å
Volume 157.3 Å³ per formula unit, formation energy -3498 kJ/mol

* * *

Crystal structures of Fe7SiO10 (±3 kcal/mol)

A) P1, 187.0 Å³ per formula unit, relative energy 0.0 kcal/mol; a = 2.965 Å, b = 5.957 Å, c = 21.384 Å, α = 98.0 °, β = 90.0 °, γ = 90.2 °
   Fe: 4 to 6 O at 1.84–2.41 Å
   Si: 4 O at 1.60–1.72 Å
   O: 1 to 6 Fe at 1.84–2.41 Å, 0 to 2 Si at 1.60–1.72 Å
B) P1, 186.9 Å³ per formula unit, relative energy 1.1 kcal/mol; a = 2.960 Å, b = 5.910 Å, c = 10.887 Å, α = 82.1 °, β = 82.3 °, γ = 89.4 °
   Fe: 4 to 6 O at 1.85–2.47 Å
   Si: 4 O at 1.61–1.72 Å
   O: 0 to 2 Si at 1.61–1.72 Å, 1 to 6 Fe at 1.85–2.47 Å

* * *

TFeSi2 in Cmcm (No. 63): T = La, Ce, Pr, Nd and Tb (±0.05 eV per atom)

compound: LaFeSi2, CeFeSi2, PrFeSi2, NdFeSi2, TbFeSi2
a (Å): 4.164, 4.088, 4.093, 4.070, 3.980
b (Å): 17.072, 16.620, 16.813, 16.777, 16.533
c (Å): 4.059, 4.021, 4.014, 4.001, 3.966
volume per formula unit (Å³): 72.1, 68.3, 69.0, 68.3, 65.2
shortest distance from T (Å): 3.13, 3.10, 3.09, 3.08, 3.04
formation energy (eV per formula unit): -2.54, -2.81, -2.68, -2.68, -2.65

* * *

Crystal structures of Li2FeSi4O10 (±11 kJ/mol)

A) P-1, 200.6 Å³ per formula unit, energy above the lowest 0.0 kJ/mol; a = 6.766 Å, b = 7.526 Å, c = 9.425 Å, α = 69.2 °, β = 78.3 °, γ = 63.6 °
   Li: 3 to 4 O at 1.97–2.20 Å
   Fe: 5 O at 1.96–2.28 Å
   Si: 4 O at 1.57–1.66 Å
   O: 1 to 2 Si at 1.57–1.66 Å, 0 to 1 Li at 1.97–2.20 Å, 0 to 2 Fe at 1.96–2.28 Å

B) P2_1/c, 237.1 Å³ per formula unit, energy above the lowest 16.0 kJ/mol; a = 7.262 Å, b = 9.860 Å, c = 14.804 Å, β = 116.5 °
   Li: 3 O at 1.86–1.98 Å
   Fe: 4 O at 1.95–2.15 Å
   Si: 4 O at 1.58–1.67 Å
   O: 1 to 2 Si at 1.58–1.67 Å, 0 to 2 Li at 1.86–1.98 Å, 0 to 1 Fe at 1.95–2.15 Å

C) P2_12_12_1, 227.1 Å³ per formula unit, energy above the lowest 10.0 kJ/mol; a = 6.816 Å, b = 9.389 Å, c = 14.193 Å
   Li: 3 to 4 O at 1.86–2.14 Å
   Fe: 4 O at 1.95–2.10 Å
   Si: 4 O at 1.58–1.65 Å
   O: 1 to 2 Si at 1.58–1.65 Å, 0 to 2 Li at 1.86–2.14 Å, 0 to 1 Fe at 1.95–2.10 Å

D) P2_1/m, 210.5 Å³ per formula unit, energy above the lowest 44.9 kJ/mol; a = 10.824 Å, b = 7.556 Å, c = 11.035 Å, β = 111.1 °
   Li: 4 to 5 O at 2.00–2.29 Å
   Fe: 4 O at 1.95–1.99 Å
   Si: 4 O at 1.58–1.66 Å
   O: 1 to 2 Si at 1.58–1.66 Å, 0 to 2 Li at 2.00–2.29 Å, 0 to 1 Fe at 1.95–1.99 Å

* * *

Crystal structures of Li4Fe3Si3O12 (±7 meV/atom)

1) C2, 240.9 Å³ per formula unit, relative energy 7 meV/atom
   Li: 4 O at 1.89–2.02 Å
   Fe: 4 O at 1.85–2.01 Å
   Si: 4 O at 1.61–1.65 Å
   O: 1 Si at 1.61–1.65 Å, 1 Fe at 1.85–2.01 Å, 1 to 2 Li at 1.89–2.02 Å
2) P2_1/c, 275.1 Å³ per formula unit, relative energy 0 meV/atom
   Li: 3 to 4 O at 1.87–2.15 Å
   Fe: 4 O at 1.87–2.05 Å
   Si: 4 O at 1.60–1.66 Å
   O: 1 Si at 1.60–1.66 Å, 1 Fe at 1.87–2.05 Å, 1 to 2 Li at 1.87–2.15 Å